Crystal structures (computed, ±0.05 eV/atom)

### Nb4CoSi
Space group P4/mcc (No. 124), 12 atoms in the conventional cell
Cell: a = 6.170 Å, c = 5.000 Å
Nb ×8 at 0.8344 0.6538 0.5000; neighbours 2 Co at 2.59 Å, 2 Si at 2.68 Å, 11 Nb at 2.79–3.35 Å
Co ×2 at 0.5000 0.5000 0.7500; neighbours 2 Co at 2.50 Å, 8 Nb at 2.59 Å
Si ×2 at 0.0000 0.0000 0.7500; neighbours 2 Si at 2.50 Å, 8 Nb at 2.68 Å
Volume 95.2 Å³ per formula unit, formation energy −0.377 eV/atom

### Nb4Co3Si7
Space group F222 (No. 22), 112 atoms in the conventional cell
Cell: a = 4.908 Å, b = 17.175 Å, c = 17.980 Å
Nb ×8 at 0.7500 0.2500 0.6158; neighbours 7 Si at 2.51–2.82 Å, 4 Co at 2.97–3.35 Å, 6 Nb at 2.99–3.36 Å
Nb ×8 at 0.7500 0.3858 0.7500; neighbours 9 Si at 2.64–3.03 Å, 2 Co at 2.91 Å, 6 Nb at 3.05–3.36 Å
Nb ×16 at 0.2375 0.6527 0.3489; neighbours 7 Si at 2.58–2.88 Å, 3 Co at 2.92–3.03 Å, 6 Nb at 2.99–3.56 Å
Co ×8 at 0.0000 0.6150 0.5000; neighbours 6 Si at 2.31–2.71 Å, 2 Co at 2.53 Å, 4 Nb at 3.03–3.35 Å
Co ×8 at 0.5000 0.6497 0.5000; neighbours 6 Si at 2.22–2.82 Å, 2 Co at 2.53 Å, 4 Nb at 2.97–3.01 Å
Co ×8 at 0.5000 0.5000 0.3483; neighbours 8 Si at 2.28–2.96 Å, 4 Nb at 2.91 Å
Si ×8 at 0.2642 0.5000 0.5000; neighbours 4 Si at 2.31–2.59 Å, 6 Co at 2.36–2.96 Å
Si ×8 at 0.2500 0.7500 0.4618; neighbours 4 Co at 2.22–2.71 Å, 5 Nb at 2.63–2.82 Å
Si ×8 at 0.7500 0.5437 0.7500; neighbours 2 Co at 2.28 Å, 2 Si at 2.43 Å, 5 Nb at 2.58–2.74 Å
Si ×16 at 0.7186 0.3950 0.6025; neighbours 3 Co at 2.27–2.31 Å, 2 Si at 2.37–2.58 Å, 4 Nb at 2.51–2.81 Å
Si ×8 at 0.4974 0.7500 0.2500; neighbours 2 Si at 2.43–2.48 Å, 8 Nb at 2.64–2.75 Å
Si ×8 at 0.0000 0.5000 0.3592; neighbours 4 Si at 2.37–2.43 Å, 2 Co at 2.46 Å, 4 Nb at 2.88–3.03 Å
Volume 189.5 Å³ per formula unit, formation energy −0.443 eV/atom

### Nb2Co2Si3
Space group I4/mmm (No. 139), 56 atoms in the conventional cell
Cell: a = 12.140 Å, c = 5.011 Å
Nb ×8 at 0.1359 0.1359 0.0000; neighbours 7 Si at 2.51–2.83 Å, 4 Co at 3.03 Å, 6 Nb at 3.08–3.30 Å
Nb ×8 at 0.0000 0.8055 0.5000; neighbours 6 Si at 2.59–2.77 Å, 4 Co at 2.92 Å, 6 Nb at 3.08–3.34 Å
Co ×16 at 0.1368 0.6368 0.7500; neighbours 6 Si at 2.26–2.66 Å, 4 Co at 2.51–3.32 Å, 4 Nb at 2.92–3.03 Å
Si ×4 at 0.0000 0.0000 0.2535; neighbours 2 Si at 2.47–2.54 Å, 8 Nb at 2.66 Å
Si ×8 at 0.2872 0.2872 0.0000; neighbours 4 Co at 2.40 Å, 5 Nb at 2.59–2.83 Å
Si ×8 at 0.0000 0.2915 0.0000; neighbours 4 Co at 2.26 Å, 4 Nb at 2.51–2.77 Å, 1 Si at 2.53 Å
Si ×4 at 0.0000 0.5000 0.5000; neighbours 4 Si at 2.51–2.53 Å, 8 Co at 2.66 Å
Volume 92.3 Å³ per formula unit, formation energy −0.555 eV/atom

### Nb2Co3Si
Space group P6_3/mmc (No. 194), 12 atoms in the conventional cell
Cell: a = 4.839 Å, c = 7.571 Å
Nb ×4 at 0.6667 0.3333 0.9403; neighbours 9 Co at 2.72–2.82 Å, 3 Si at 2.83 Å, 4 Nb at 2.88–2.94 Å
Co ×6 at 0.1693 0.8307 0.7500; neighbours 2 Si at 2.37 Å, 4 Co at 2.38–2.46 Å, 6 Nb at 2.72–2.82 Å
Si ×2 at 0.0000 0.0000 0.5000; neighbours 6 Co at 2.37 Å, 6 Nb at 2.83 Å
Volume 76.8 Å³ per formula unit, formation energy −0.472 eV/atom

### NbCoSn
Space group F-43m (No. 216), 12 atoms in the conventional cell
Cell: a = 6.203 Å
Nb ×4 at 0.0000 0.0000 0.5000; neighbours 4 Co at 2.69 Å, 4 Sn at 2.69 Å
Co ×4 at 0.2500 0.7500 0.7500; neighbours 4 Nb at 2.69 Å, 6 Sn at 3.10 Å
Sn ×4 at 0.7500 0.2500 0.2500; neighbours 4 Nb at 2.69 Å, 6 Co at 3.10 Å
Volume 59.7 Å³ per formula unit, formation energy 0.501 eV/atom

### NbCoSn
Space group F-43m (No. 216), 12 atoms in the conventional cell
Cell: a = 5.921 Å
Nb ×4 at 0.2500 0.7500 0.7500; neighbours 4 Co at 2.56 Å, 6 Sn at 2.96 Å
Co ×4 at 0.0000 0.0000 0.0000; neighbours 4 Sn at 2.56 Å, 4 Nb at 2.56 Å
Sn ×4 at 0.7500 0.2500 0.2500; neighbours 4 Co at 2.56 Å, 6 Nb at 2.96 Å
Volume 51.9 Å³ per formula unit, formation energy −0.389 eV/atom

Crystal structures (±1.2 kcal/mol per atom)

Nb2TcCo
Space group Fm-3m (No. 225), 16 atoms in the conventional cell
Cell: a = 6.249 Å
Nb ×8 at 0.2500 0.2500 0.7500; neighbours 4 Tc at 2.71 Å, 4 Co at 2.71 Å, 6 Nb at 3.12 Å
Co ×4 at 0.5000 0.5000 0.0000; neighbours 8 Nb at 2.71 Å, 6 Tc at 3.12 Å
Tc ×4 at 0.5000 0.0000 0.0000; neighbours 8 Nb at 2.71 Å, 6 Co at 3.12 Å
Volume 61.0 Å³ per formula unit, formation energy -18 kcal/mol
Same arrangement of atoms: V2RuOs, Ho2RhPd, ScRh2Cd, HfPd2In

NbCoTe2
Space group P2_1/c (No. 14), 16 atoms in the conventional cell
Cell: a = 8.103 Å, b = 6.272 Å, c = 7.812 Å, β = 116.75 °
Nb ×4 at 0.5171 0.5190 0.3087; neighbours 4 Co at 2.62–2.91 Å, 6 Te at 2.80–3.58 Å, 3 Nb at 3.13–3.24 Å
Co ×4 at 0.6137 0.1474 0.5590; neighbours 1 Co at 2.48 Å, 4 Te at 2.53–2.61 Å, 4 Nb at 2.62–2.91 Å
Te ×4 at 0.7313 0.7449 0.1422; neighbours 2 Co at 2.59–2.61 Å, 4 Nb at 2.80–3.58 Å
Te ×4 at 0.8207 0.2520 0.9083; neighbours 2 Co at 2.53–2.56 Å, 2 Nb at 2.80–2.87 Å
Volume 88.6 Å³ per formula unit, formation energy -42 kcal/mol

NbVCo
Space group Amm2 (No. 38), 24 atoms in the conventional cell
Cell: a = 8.040 Å, b = 4.941 Å, c = 8.401 Å
Nb ×4 at 0.6851 0.0000 0.6718; neighbours 7 Co at 2.76–2.95 Å, 5 V at 2.87–2.90 Å, 4 Nb at 2.95–3.00 Å
Nb ×4 at 0.8046 0.0000 0.3402; neighbours 5 Co at 2.79–2.90 Å, 7 V at 2.88–2.93 Å, 4 Nb at 2.95–3.14 Å
V ×2 at 0.5000 0.0000 0.1588; neighbours 6 Co at 2.38–2.48 Å, 6 Nb at 2.88 Å
V ×4 at 0.0000 0.7526 0.5881; neighbours 4 V at 2.39–2.50 Å, 2 Co at 2.51 Å, 6 Nb at 2.88–2.92 Å
V ×2 at 0.0000 0.0000 0.8320; neighbours 4 V at 2.39–2.49 Å, 2 Co at 2.49 Å, 6 Nb at 2.87–2.93 Å
Co ×4 at 0.7450 0.0000 0.9998; neighbours 4 V at 2.38–2.51 Å, 2 Co at 2.47 Å, 6 Nb at 2.80–2.90 Å
Co ×4 at 0.5000 0.2456 0.4048; neighbours 2 V at 2.40–2.48 Å, 4 Co at 2.43–2.51 Å, 6 Nb at 2.76–2.95 Å
Volume 41.7 Å³ per formula unit, formation energy -12 kcal/mol

Nd2Co7
Space group P6_3/mmc (No. 194), 36 atoms in the conventional cell
Cell: a = 5.034 Å, c = 24.285 Å
Nd ×4 at 0.3333 0.6667 0.4729; neighbours 12 Co at 2.92–3.15 Å, 4 Nd at 3.19–3.53 Å
Nd ×4 at 0.3333 0.6667 0.3275; neighbours 18 Co at 2.91–3.25 Å, 2 Nd at 3.53–3.77 Å
Co ×2 at 0.0000 0.0000 0.5000; neighbours 6 Co at 2.57 Å, 6 Nd at 2.98 Å
Co ×6 at 0.8330 0.1670 0.2500; neighbours 8 Co at 2.45–2.52 Å, 4 Nd at 3.14 Å
Co ×12 at 0.8346 0.1654 0.4122; neighbours 7 Co at 2.44–2.57 Å, 5 Nd at 2.92–3.25 Å
Co ×4 at 0.0000 0.0000 0.3310; neighbours 9 Co at 2.44–2.91 Å, 3 Nd at 2.91 Å
Co ×4 at 0.3333 0.6667 0.6681; neighbours 9 Co at 2.44–2.91 Å, 3 Nd at 2.91 Å
Volume 133.2 Å³ per formula unit, formation energy -18 kcal/mol
Same arrangement of atoms: Sm2Co7, La2Rh7, Sm2Ni7, Sc2Ni7